Relaxed crystal structures (computed, ±5 kJ/mol per atom)

### CrAuS2
Space group R-3m (No. 166), 12 atoms in the conventional cell
Cell: a = 3.483 Å, c = 21.359 Å
Cr ×3 at 0.0000 0.0000 0.5000; neighbours 6 S at 2.38 Å
Au ×3 at 0.6667 0.3333 0.3333; neighbours 2 S at 2.29 Å
S ×6 at 0.6667 0.3333 0.4404; neighbours 1 Au at 2.29 Å, 3 Cr at 2.38 Å
Volume 74.8 Å³ per formula unit, formation energy -236 kJ/mol

---

### CrAuSn4
Space group P4/mcc (No. 124), 12 atoms in the conventional cell
Cell: a = 6.744 Å, c = 5.533 Å
Cr ×2 at 0.0000 0.0000 0.2500; neighbours 8 Sn at 2.75 Å, 2 Cr at 2.77 Å
Sn ×8 at 0.8661 0.6744 0.0000; neighbours 1 Au at 2.73 Å, 2 Cr at 2.75 Å, 7 Sn at 2.97–3.36 Å
Au ×2 at 0.5000 0.5000 0.0000; neighbours 4 Sn at 2.73 Å, 2 Au at 2.77 Å
Volume 125.8 Å³ per formula unit, formation energy -15 kJ/mol

---

### CrAuTe4
Space group P2/m (No. 10), 6 atoms in the conventional cell
Cell: a = 5.475 Å, b = 3.992 Å, c = 7.361 Å, β = 90.45 °
Cr ×1 at 0.0000 0.5000 0.5000; neighbours 6 Te at 2.72–2.74 Å
Te ×2 at 0.7723 0.5000 0.1705; neighbours 2 Au at 2.67 Å, 1 Cr at 2.72 Å
Te ×2 at 0.7004 0.0000 0.6222; neighbours 2 Cr at 2.74 Å, 1 Te at 2.83 Å, 1 Au at 3.22 Å
Au ×1 at 0.0000 0.0000 0.0000; neighbours 6 Te at 2.67–3.22 Å
Volume 160.9 Å³ per formula unit, formation energy -111 kJ/mol

---

### CsAu
Space group Pm-3m (No. 221), 2 atoms in the conventional cell
Cell: a = 4.213 Å
Cs ×1 at 0.0000 0.0000 0.0000; neighbours 8 Au at 3.65 Å, 18 Cs at 4.21–5.96 Å
Au ×1 at 0.5000 0.5000 0.5000; neighbours 8 Cs at 3.65 Å
Volume 74.8 Å³ per formula unit, formation energy -39 kJ/mol